Crystal structures (computed, from a machine-learned potential, ±0.03 eV per atom)

### Li4FeW2TeO12
Space group P1 (No. 1), 40 atoms in the conventional cell
Cell: a = 5.416 Å, b = 9.008 Å, c = 9.037 Å, α = 68.73 °, β = 85.50 °, γ = 85.76 °
Li ×1 at 0.5979 0.6234 0.6340
Li ×1 at 0.6015 0.1473 0.1348
Li ×1 at 0.0551 0.1523 0.6607
Li ×1 at 0.0750 0.6578 0.1530
Li ×1 at 0.5925 0.8893 0.9063
Li ×1 at 0.5760 0.4088 0.4023
Li ×1 at 0.9588 0.3570 0.8601
Li ×1 at 0.0651 0.8911 0.3713
Fe ×1 at 0.0169 0.5103 0.4962
Fe ×1 at 0.0203 0.9976 0.0071
Te ×1 at 0.5443 0.0070 0.5133
Te ×1 at 0.4969 0.5003 0.0064
W ×1 at 0.0241 0.7362 0.7578
W ×1 at 0.0125 0.2554 0.2557
W ×1 at 0.5004 0.2561 0.7548
W ×1 at 0.5063 0.7634 0.2443
O ×1 at 0.8381 0.8714 0.5552
O ×1 at 0.7846 0.3647 0.0568
O ×1 at 0.9871 0.9173 0.8057
O ×1 at 0.9796 0.4405 0.2941
O ×1 at 0.1865 0.1814 0.8590
O ×1 at 0.1876 0.6899 0.3587
O ×1 at 0.3108 0.7603 0.6504
O ×1 at 0.3079 0.3096 0.1199
O ×1 at 0.3059 0.3660 0.5726
O ×1 at 0.3032 0.8548 0.0599
O ×1 at 0.5187 0.0573 0.7009
O ×1 at 0.4769 0.5512 0.1889
O ×1 at 0.4808 0.4392 0.8204
O ×1 at 0.4794 0.9452 0.2818
O ×1 at 0.6810 0.1329 0.9256
O ×1 at 0.6725 0.6269 0.4179
O ×1 at 0.6664 0.6820 0.8774
O ×1 at 0.6685 0.2020 0.3672
O ×1 at 0.7831 0.3216 0.6225
O ×1 at 0.7909 0.8131 0.1115
O ×1 at 0.9503 0.5667 0.6885
O ×1 at 0.9795 0.0780 0.1857
O ×1 at 0.1705 0.6063 0.9525
O ×1 at 0.1314 0.1398 0.4403
Volume 204.6 Å³ per formula unit, formation energy -40.62 eV per formula unit

### BaNiGd2O5
Space group Immm (No. 71), 18 atoms in the conventional cell
Cell: a = 3.782 Å, b = 5.785 Å, c = 11.402 Å
Ba ×2 at 0.5000 0.0000 0.5000
Gd ×4 at 0.0000 0.0000 0.7973
Ni ×2 at 0.0000 0.5000 0.5000
O ×8 at 0.5000 0.2407 0.8531
O ×2 at 0.5000 0.5000 0.5000
Volume 124.7 Å³ per formula unit, formation energy -27.71 eV per formula unit